Relaxed crystal structures (calculated, machine-learned potential, ±5 kJ/mol per atom)

### K3Ba
Space group Pm-3m (No. 221), 4 atoms in the conventional cell
Cell: a = 6.495 Å
K ×3 at 0.5000 0.0000 0.0000; neighbours 4 Ba at 4.59 Å, 8 K at 4.59 Å
Ba ×1 at 0.5000 0.5000 0.5000; neighbours 12 K at 4.59 Å
Volume 274.0 Å³ per formula unit, formation energy 42 kJ/mol
Same arrangement of atoms: NiCd3, CuAl3, Lu3Np, PdIn3

### KBa3
Space group P6_3/mmc (No. 194), 8 atoms in the conventional cell
Cell: a = 9.035 Å, c = 7.444 Å
K ×2 at 0.3333 0.6667 0.7500; neighbours 12 Ba at 4.52–4.57 Å
Ba ×6 at 0.6722 0.8361 0.2500; neighbours 8 Ba at 4.44–4.59 Å, 4 K at 4.52–4.57 Å
Volume 262.9 Å³ per formula unit, formation energy 38 kJ/mol
Same arrangement of atoms: Re3Fe, Pr3Er, Yb3Ho, Pr3Gd

### KBaLaSeO6
Space group P4_2/mmc (No. 131), 20 atoms in the conventional cell
Cell: a = 5.855 Å, c = 8.294 Å
K ×2 at 0.0000 0.0000 0.2500; neighbours 12 O at 2.94–2.96 Å
Ba ×2 at 0.5000 0.5000 0.7500; neighbours 12 O at 2.92–2.94 Å
La ×2 at 0.5000 0.0000 0.5000; neighbours 6 O at 2.34 Å
Se ×2 at 0.5000 0.0000 0.0000; neighbours 6 O at 1.80 Å
O ×8 at 0.2862 0.7785 0.0000; neighbours 1 Se at 1.80 Å, 1 La at 2.34 Å, 2 Ba at 2.92 Å, 2 K at 2.96 Å
O ×4 at 0.5000 0.0000 0.7828; neighbours 1 Se at 1.80 Å, 1 La at 2.35 Å, 2 Ba at 2.94 Å, 2 K at 2.94 Å
Volume 142.2 Å³ per formula unit, formation energy -2219 kJ/mol
Same arrangement of atoms: BaSrCoPrO6, KBaEuWO6, KBaGdWO6